Relaxed crystal structures (computed, from a machine-learned potential, ±0.03 eV/atom)

### LiIO3
Space group C2/m (No. 12), 20 atoms in the conventional cell
Cell: a = 10.971 Å, b = 5.465 Å, c = 5.053 Å, β = 111.59 °
Li ×2 at 0.5000 0.5000 0.5000; neighbours 6 O at 2.00–2.31 Å
Li ×2 at 0.5000 0.0000 0.0000; neighbours 4 O at 2.03 Å
I ×4 at 0.2056 0.0000 0.2282; neighbours 3 O at 1.81 Å
O ×4 at 0.1639 0.0000 0.8477; neighbours 1 I at 1.81 Å, 1 Li at 2.00 Å
O ×8 at 0.3928 0.7452 0.7167; neighbours 1 I at 1.81 Å, 2 Li at 2.03–2.31 Å
Volume 70.4 Å³ per formula unit, formation energy -0.980 eV/atom

---

### LiIO3
Space group Pna2_1 (No. 33), 20 atoms in the conventional cell
Cell: a = 9.320 Å, b = 5.788 Å, c = 5.207 Å
Li ×4 at 0.5181 0.4162 0.9747; neighbours 5 O at 1.95–2.10 Å
I ×4 at 0.8192 0.4251 0.5177; neighbours 3 O at 1.79 Å
O ×4 at 0.6516 0.4727 0.6789; neighbours 1 I at 1.79 Å, 2 Li at 2.01 Å
O ×4 at 0.5747 0.1452 0.1729; neighbours 1 I at 1.80 Å, 1 Li at 1.95 Å
O ×4 at 0.6240 0.6715 0.1889; neighbours 1 I at 1.80 Å, 2 Li at 2.06–2.10 Å
Volume 70.2 Å³ per formula unit, formation energy -1.052 eV/atom

---

### LiIO3
Space group P6_3 (No. 173), 10 atoms in the conventional cell
Cell: a = 5.440 Å, c = 5.110 Å
Li ×2 at 0.0000 0.0000 0.0748; neighbours 6 O at 2.05–2.13 Å
I ×2 at 0.6667 0.3333 0.5025; neighbours 3 O at 1.80 Å
O ×6 at 0.7517 0.6598 0.3378; neighbours 1 I at 1.80 Å, 2 Li at 2.05–2.13 Å
Volume 65.5 Å³ per formula unit, formation energy -1.056 eV/atom

* * *

Relaxed crystal structure (±0.9 kcal/mol per atom)

Li2UI6
Space group P-31c (No. 163), 18 atoms in the conventional cell
Cell: a = 7.318 Å, c = 13.734 Å
Li ×2 at 0.6667 0.3333 0.2500
Li ×2 at 0.0000 0.0000 0.2500
U ×2 at 0.6667 0.3333 0.7500
I ×12 at 0.3330 0.0025 0.1249
Volume 318.5 Å³ per formula unit, formation energy -262 kcal/mol